## Isostructural TRh3B, T = Ce, Pr, Nd, Eu, Gd, Tb, Dy, Ho and Yb, Pm-3m (No. 221) (computed, ±1.2 kcal/mol per atom)

compound: CeRh3B, PrRh3B, NdRh3B, EuRh3B, GdRh3B, TbRh3B, DyRh3B, HoRh3B, YbRh3B
a (Å): 4.189, 4.208, 4.200, 4.182, 4.174, 4.163, 4.157, 4.150, 4.135
volume per formula unit (Å³): 73.5, 74.5, 74.1, 73.2, 72.7, 72.1, 71.8, 71.5, 70.7
formation energy from the elements (kcal/mol): -89, -81, -81, -60, -85, -88, -90, -91, -75


## Isostructural MRh2B2C, M = Pr, Nd, Sm, Gd, Tb, Dy, Ho and Er, I4/mmm (No. 139) (±5 kJ/mol per atom)

| compound | a (Å) | c (Å) | formation energy (kJ/mol) |
| --- | --- | --- | --- |
| PrRh2B2C | 3.830 | 10.217 | -357 |
| NdRh2B2C | 3.819 | 10.229 | -356 |
| SmRh2B2C | 3.796 | 10.245 | -354 |
| GdRh2B2C | 3.783 | 10.244 | -350 |
| TbRh2B2C | 3.771 | 10.245 | -352 |
| DyRh2B2C | 3.762 | 10.260 | -350 |
| HoRh2B2C | 3.751 | 10.278 | -348 |
| ErRh2B2C | 3.745 | 10.274 | -345 |


## Ba4CaRh4O12 polymorphs (±3 kcal/mol)

1) P1, 297.6 Å³ per formula unit, energy above the lowest 26.7 kcal/mol; a = 5.708 Å, b = 5.711 Å, c = 10.786 Å, α = 101.5 °, β = 90.8 °, γ = 119.4 °
   Ba: 9 to 12 O at 2.54–3.40 Å
   Ca: 6 O at 2.25–2.34 Å
   Rh: 4 to 6 O at 1.94–2.14 Å
   O: 1 to 2 Rh at 1.94–2.14 Å, 3 to 4 Ba at 2.54–3.40 Å, 0 to 1 Ca at 2.25–2.34 Å

2) Cm, 291.4 Å³ per formula unit, energy above the lowest 0.4 kcal/mol; a = 10.143 Å, b = 5.711 Å, c = 10.243 Å, β = 100.8 °
   Ba: 10 to 12 O at 2.52–3.53 Å
   Ca: 5 O at 2.16–2.32 Å
   Rh: 5 to 6 O at 1.92–2.20 Å
   O: 1 to 2 Rh at 1.92–2.20 Å, 0 to 1 Ca at 2.16–2.32 Å, 3 to 4 Ba at 2.52–3.53 Å

3) P1, 286.2 Å³ per formula unit, energy above the lowest 0.0 kcal/mol; a = 5.661 Å, b = 5.789 Å, c = 10.004 Å, α = 92.1 °, β = 94.8 °, γ = 118.4 °
   Ba: 9 to 12 O at 2.42–3.47 Å
   Ca: 6 O at 2.13–2.55 Å
   Rh: 6 O at 1.97–2.32 Å
   O: 2 Rh at 1.97–2.32 Å, 0 to 1 Ca at 2.13–2.55 Å, 3 to 4 Ba at 2.42–3.47 Å


## Ba4MgRh4O12 polymorphs

a) Cm, 285.9 Å³ per formula unit, energy above the lowest 6.1 kcal/mol; a = 10.095 Å, b = 5.686 Å, c = 9.987 Å, β = 94.0 °
   Ba: 10 to 11 O at 2.54–3.56 Å
   Mg: 5 O at 1.95–2.02 Å
   Rh: 6 O at 1.98–2.12 Å
   O: 2 Rh at 1.98–2.12 Å, 3 to 4 Ba at 2.54–3.56 Å, 0 to 1 Mg at 1.95–2.02 Å

b) P1, 298.8 Å³ per formula unit, energy above the lowest 40.6 kcal/mol; a = 5.733 Å, b = 5.898 Å, c = 10.117 Å, α = 87.2 °, β = 90.0 °, γ = 61.0 °
   Ba: 9 to 12 O at 2.50–3.31 Å
   Mg: 3 O at 1.85–1.92 Å
   Rh: 3 to 6 O at 1.85–2.12 Å, 0 to 1 Rh at 2.67 Å
   O: 1 to 2 Rh at 1.85–2.12 Å, 3 to 4 Ba at 2.50–3.31 Å, 0 to 1 Mg at 1.85–1.92 Å

c) Cm, 277.5 Å³ per formula unit, energy above the lowest 0.0 kcal/mol; a = 9.996 Å, b = 5.603 Å, c = 9.961 Å, β = 96.0 °
   Ba: 11 to 12 O at 2.41–3.56 Å
   Mg: 5 O at 1.88–2.21 Å
   Rh: 6 O at 1.91–2.15 Å
   O: 0 to 1 Mg at 1.88–2.21 Å, 2 Rh at 1.91–2.15 Å, 3 to 4 Ba at 2.41–3.56 Å


## LiBa4Rh4O12 polymorphs

1) Cm, 276.2 Å³ per formula unit, energy above the lowest 5.1 kcal/mol; a = 10.074 Å, b = 5.658 Å, c = 9.716 Å, β = 94.2 °
   Ba: 10 to 12 O at 2.59–3.63 Å
   Li: 4 O at 1.88–2.07 Å
   Rh: 6 O at 1.96–2.17 Å, 0 to 1 Rh at 2.65 Å
   O: 0 to 1 Li at 1.88–2.07 Å, 2 Rh at 1.96–2.17 Å, 3 to 4 Ba at 2.59–3.63 Å

2) Cm, 278.4 Å³ per formula unit, energy above the lowest 8.0 kcal/mol; a = 10.014 Å, b = 5.674 Å, c = 9.817 Å, β = 93.3 °
   Ba: 11 to 12 O at 2.52–3.58 Å
   Li: 5 O at 1.82–2.14 Å
   Rh: 6 O at 1.97–2.09 Å
   O: 2 Rh at 1.97–2.09 Å, 3 to 4 Ba at 2.52–3.58 Å, 0 to 1 Li at 1.82–2.14 Å

3) P-6m2, 275.2 Å³ per formula unit, energy above the lowest 0.0 kcal/mol; a = 5.697 Å, c = 9.790 Å
   Ba: 12 O at 2.72–3.36 Å
   Li: 3 O at 1.79 Å
   Rh: 6 O at 1.99–2.01 Å, 0 to 1 Rh at 2.66 Å
   O: 0 to 1 Li at 1.79 Å, 2 Rh at 1.99–2.01 Å, 4 Ba at 2.72–3.36 Å


## BaRhO3 polymorphs (±3 kJ/mol)

1) Pm-3m, 63.6 Å³ per formula unit, relative energy 44.9 kJ/mol; a = 3.992 Å
   Ba (0.500, 0.500, 0.500): 12 O at 2.82 Å
   Rh (0.000, 0.000, 0.000): 6 O at 2.00 Å
   O (0.000, 0.000, 0.500): 2 Rh at 2.00 Å, 4 Ba at 2.82 Å
2) P6_3/mmc, 67.5 Å³ per formula unit, relative energy 0.0 kJ/mol; a = 5.711 Å, c = 9.560 Å
   Ba (0.333, 0.667, 0.250): 12 O at 2.86–2.90 Å
   Ba (0.000, 0.000, 0.000): 12 O at 2.86–2.99 Å
   Rh (0.667, 0.333, 0.386): 6 O at 1.98 Å, 1 Rh at 2.60 Å
   O (0.362, 0.181, 0.250): 2 Rh at 1.99 Å, 4 Ba at 2.86–2.99 Å
   O (0.000, 0.500, 0.000): 2 Rh at 1.98 Å, 4 Ba at 2.86–2.90 Å


## Relaxed crystal structures (±0.05 eV per atom)

TiRhBi
Space group F-43m (No. 216), 12 atoms in the conventional cell
Cell: a = 6.271 Å
Ti ×4 at 0.7500 0.2500 0.7500
Bi ×4 at 0.0000 0.5000 0.5000
Rh ×4 at 0.5000 0.5000 0.5000
Volume 61.7 Å³ per formula unit, formation energy -0.02 eV per formula unit

Mg14CdSn
Space group P-6m2 (No. 187), 16 atoms in the conventional cell
Cell: a = 6.332 Å, c = 10.287 Å
Mg ×3 at 0.9985 0.4992 0.0000
Mg ×3 at 0.9982 0.4991 0.5000
Mg ×6 at 0.1669 0.8331 0.2520
Mg ×2 at 0.6667 0.3333 0.2496
Cd ×1 at 0.0000 0.0000 0.5000
Sn ×1 at 0.0000 0.0000 0.0000
Volume 357.2 Å³ per formula unit, formation energy -0.58 eV per formula unit

NaPd6DyO8
Space group Pm-3 (No. 200), 16 atoms in the conventional cell
Cell: a = 5.714 Å
Na ×1 at 0.0000 0.0000 0.0000
Dy ×1 at 0.5000 0.5000 0.5000
Pd ×6 at 0.7514 0.5000 0.0000
O ×8 at 0.7417 0.7417 0.7417
Volume 186.6 Å³ per formula unit, formation energy -20.39 eV per formula unit

AgPbSb3S6
Space group Pc (No. 7), 22 atoms in the conventional cell
Cell: a = 7.170 Å, b = 4.179 Å, c = 19.744 Å, β = 101.78 °
Ag ×2 at 0.8328 0.5907 0.6543
Sb ×2 at 0.5407 0.5047 0.9525
Sb ×2 at 0.3818 0.9275 0.5821
Sb ×2 at 0.3448 0.4465 0.7443
Pb ×2 at 0.9788 0.4133 0.8571
S ×2 at 0.0725 0.7978 0.7531
S ×2 at 0.5557 0.8523 0.7041
S ×2 at 0.1802 0.6664 0.1236
S ×2 at 0.6910 0.1852 0.3747
S ×2 at 0.2415 0.7952 0.9396
S ×2 at 0.6804 0.7919 0.0643
Volume 289.5 Å³ per formula unit, formation energy -2.72 eV per formula unit

YH24C9N9O12
Space group Cc (No. 9), 220 atoms in the conventional cell
Cell: a = 14.947 Å, b = 8.423 Å, c = 18.172 Å, β = 110.47 °
Y ×4 at 0.4921 0.6629 0.4973
H ×4 at 0.2450 0.5450 0.4572
H ×4 at 0.7385 0.1159 0.5707
H ×4 at 0.6445 0.5760 0.8042
H ×4 at 0.6934 0.4897 0.6324
H ×4 at 0.3765 0.0855 0.4684
H ×4 at 0.3619 0.1444 0.5804
H ×4 at 0.1753 0.4409 0.3287
H ×4 at 0.5838 0.8504 0.3559
H ×4 at 0.2015 0.2708 0.3895
H ×4 at 0.6214 0.1908 0.6330
H ×4 at 0.6822 0.0146 0.6782
H ×4 at 0.5681 0.0019 0.6042
H ×4 at 0.5653 0.7945 0.8229
H ×4 at 0.4675 0.7130 0.7455
H ×4 at 0.5423 0.8559 0.7247
H ×4 at 0.7926 0.3419 0.7340
H ×4 at 0.7051 0.3422 0.7787
H ×4 at 0.7887 0.5009 0.7964
H ×4 at 0.4415 0.0960 0.3737
H ×4 at 0.5268 0.2302 0.4343
H ×4 at 0.4197 0.3046 0.3652
H ×4 at 0.3776 0.3015 0.6895
H ×4 at 0.4240 0.4596 0.6495
H ×4 at 0.4986 0.2980 0.6950
C ×4 at 0.6593 0.8799 0.3754
C ×4 at 0.6416 0.9694 0.4975
C ×4 at 0.6350 0.0666 0.6234
C ×4 at 0.5408 0.7557 0.7620
C ×4 at 0.6182 0.6077 0.6867
C ×4 at 0.7455 0.4173 0.7525
C ×4 at 0.4506 0.2075 0.4056
C ×4 at 0.4288 0.2872 0.5267
C ×4 at 0.4260 0.3321 0.6588
N ×4 at 0.6830 0.9847 0.4428
N ×4 at 0.6773 0.0565 0.5630
N ×4 at 0.6047 0.6326 0.7547
N ×4 at 0.6825 0.4992 0.6840
N ×4 at 0.4046 0.1920 0.4634
N ×4 at 0.3942 0.2507 0.5837
N ×4 at 0.3644 0.8101 0.5673
N ×4 at 0.6355 0.5219 0.4456
N ×4 at 0.3419 0.6718 0.3468
O ×4 at 0.5699 0.8819 0.4850
O ×4 at 0.5703 0.6856 0.6265
O ×4 at 0.4811 0.4067 0.5320
O ×4 at 0.4159 0.8913 0.5396
O ×4 at 0.3588 0.6629 0.5508
O ×4 at 0.5517 0.5463 0.3984
O ×4 at 0.6531 0.5653 0.5158
O ×4 at 0.3964 0.7899 0.3732
O ×4 at 0.3520 0.5570 0.3948
O ×4 at 0.3234 0.8678 0.6082
O ×4 at 0.6970 0.4605 0.4243
O ×4 at 0.2842 0.6674 0.2803
Volume 535.8 Å³ per formula unit, formation energy -27.81 eV per formula unit

CaVSi4O15
Space group Pna2_1 (No. 33), 84 atoms in the conventional cell
Cell: a = 9.141 Å, b = 9.406 Å, c = 14.955 Å
Ca ×4 at 0.8371 0.3299 0.7603
V ×4 at 0.0146 0.0396 0.7508
Si ×4 at 0.6892 0.4305 0.9398
Si ×4 at 0.1936 0.0720 0.5597
Si ×4 at 0.8837 0.1610 0.9396
Si ×4 at 0.3862 0.3348 0.5598
O ×4 at 0.6627 0.4854 0.8390
O ×4 at 0.1742 0.0492 0.6656
O ×4 at 0.8815 0.1007 0.8388
O ×4 at 0.3919 0.3631 0.6658
O ×4 at 0.7785 0.0753 0.0068
O ×4 at 0.2758 0.4423 0.5086
O ×4 at 0.5501 0.3409 0.9761
O ×4 at 0.0483 0.1456 0.5180
O ×4 at 0.8300 0.3253 0.9321
O ×4 at 0.3335 0.1732 0.5440
O ×4 at 0.9636 0.8809 0.7343
O ×4 at 0.0151 0.5478 0.8197
O ×4 at 0.5236 0.9781 0.6771
O ×4 at 0.5907 0.2350 0.7668
O ×4 at 0.0763 0.5800 0.7465
Volume 321.5 Å³ per formula unit, formation energy -50.11 eV per formula unit

MgS2
Space group R-3m (No. 166), 9 atoms in the conventional cell
Cell: a = 3.915 Å, c = 13.651 Å
Mg ×3 at 0.0000 0.0000 0.0000
S ×6 at 0.3333 0.6667 0.0905
Volume 60.4 Å³ per formula unit, formation energy -3.18 eV per formula unit

VCrAlC
Space group P-3m1 (No. 164), 8 atoms in the conventional cell
Cell: a = 2.881 Å, c = 12.863 Å
Al ×2 at 0.3333 0.6667 0.7441
V ×2 at 0.6667 0.3333 0.9122
Cr ×2 at 0.3333 0.6667 0.4167
C ×1 at 0.0000 0.0000 0.5000
C ×1 at 0.0000 0.0000 0.0000
Volume 46.2 Å³ per formula unit, formation energy -1.41 eV per formula unit


## Isostructural XRhBi, X = Ce, Pr, Nd and Sm, Pnma (No. 62) (±0.05 eV/atom)

compound: CeRhBi, PrRhBi, NdRhBi, SmRhBi
a (Å): 7.373, 7.370, 7.327, 7.255
b (Å): 4.720, 4.719, 4.705, 4.675
c (Å): 7.923, 7.914, 7.904, 7.897
volume per formula unit (Å³): 68.9, 68.8, 68.1, 67.0
X–Rh distance (Å): 2.95, 3.02, 3.01, 3.01
formation energy (eV/atom): -0.914, -0.896, -0.891, -0.875